# Relaxed crystal structure (computed, ±0.05 eV per atom)

### Nd3Pt7Sb4
Space group C2/m (No. 12), 28 atoms in the conventional cell
Cell: a = 16.369 Å, b = 4.283 Å, c = 10.295 Å, β = 128.66 °
Nd ×2; neighbours 10 Pt at 3.23–3.82 Å, 6 Sb at 3.32–3.40 Å, 4 Nd at 4.15–4.28 Å
Nd ×4; neighbours 10 Pt at 2.96–4.19 Å, 6 Sb at 3.22–3.75 Å, 4 Nd at 4.15–4.50 Å
Sb ×4; neighbours 7 Pt at 2.69–3.35 Å, 4 Nd at 3.30–3.75 Å
Sb ×4; neighbours 5 Pt at 2.58–2.89 Å, 5 Nd at 3.22–3.53 Å
Pt ×4; neighbours 4 Sb at 2.58–2.78 Å, 1 Pt at 2.86 Å, 5 Nd at 3.15–4.19 Å
Pt ×4; neighbours 4 Sb at 2.61–3.35 Å, 3 Pt at 2.79 Å, 4 Nd at 3.12–3.76 Å
Pt ×2; neighbours 6 Pt at 2.79–2.93 Å, 2 Sb at 2.93 Å, 4 Nd at 3.11 Å
Pt ×4; neighbours 3 Sb at 2.69–2.89 Å, 5 Pt at 2.79–2.93 Å, 4 Nd at 2.96–3.82 Å
Volume 281.8 Å³ per formula unit, formation energy -13.36 eV per formula unit